Relaxed crystal structures (computed, ±0.05 eV per atom)

NiFeP2O9
Space group Pnma (No. 62), 52 atoms in the conventional cell
Cell: a = 13.392 Å, b = 6.067 Å, c = 7.396 Å
Fe ×4 at 0.8740 0.7500 0.3501
Ni ×4 at 0.0000 0.5000 0.0000
P ×4 at 0.9367 0.2500 0.3491
P ×4 at 0.6860 0.7500 0.3970
O ×8 at 0.3756 0.0389 0.6009
O ×4 at 0.4807 0.2500 0.3483
O ×4 at 0.9489 0.7500 0.1566
O ×4 at 0.7540 0.7500 0.2224
O ×8 at 0.3670 0.4473 0.1390
O ×4 at 0.2728 0.7500 0.9651
O ×4 at 0.4810 0.7500 0.9844
Volume 150.2 Å³ per formula unit, formation energy -21.61 eV per formula unit

Na4Al3Si3NO12
Space group P-42c (No. 112), 46 atoms in the conventional cell
Cell: a = 8.782 Å, c = 8.677 Å
Na ×8 at 0.6706 0.8367 0.5895
Al ×2 at 0.5000 0.5000 0.5000
Al ×4 at 0.7478 0.0000 0.2500
Si ×2 at 0.0000 0.0000 0.5000
Si ×4 at 0.7497 0.5000 0.7500
N ×2 at 0.5000 0.0000 0.7500
O ×8 at 0.6468 0.5725 0.6134
O ×8 at 0.6354 0.8531 0.3223
O ×8 at 0.1378 0.0693 0.1021
Volume 334.7 Å³ per formula unit, formation energy -63.21 eV per formula unit

Lu2ZnTl
Space group Fm-3m (No. 225), 16 atoms in the conventional cell
Cell: a = 7.186 Å
Lu ×8 at 0.7500 0.2500 0.2500
Tl ×4 at 0.0000 0.0000 0.0000
Zn ×4 at 0.5000 0.0000 0.0000
Volume 92.8 Å³ per formula unit, formation energy -1.51 eV per formula unit
Same arrangement of atoms: Ba2MgIn, Ho2CdIn, MgEu2In, LiAc2Ga